# Crystal structures (computed, ±0.05 eV/atom)

### NaCeHfNbO6
Space group F-43m (No. 216), 40 atoms in the conventional cell
Cell: a = 8.050 Å
Na ×4; neighbours 12 O at 2.85 Å
Ce ×4; neighbours 12 O at 2.85 Å
Hf ×4; neighbours 6 O at 2.04 Å
Nb ×4; neighbours 6 O at 1.99 Å
O ×24; neighbours 1 Nb at 1.99 Å, 1 Hf at 2.04 Å, 2 Ce at 2.85 Å, 2 Na at 2.85 Å
Volume 130.4 Å³ per formula unit, formation energy -3.117 eV/atom
Same arrangement of atoms: NaInSnWO6, SrNiNdBiO6, KLaSmSbO6, SrCaGaBiO6

### CoRh6B3
Space group Cm (No. 8), 40 atoms in the conventional cell
Cell: a = 12.836 Å, b = 7.444 Å, c = 4.658 Å, β = 90.10 °
Co ×4; neighbours 4 B at 2.11–2.70 Å, 10 Rh at 2.57–2.84 Å, 1 Co at 2.66 Å
B ×2; neighbours 2 Co at 2.11 Å, 7 Rh at 2.11–2.80 Å
B ×4; neighbours 7 Rh at 2.10–2.70 Å, 1 Co at 2.12 Å
B ×2; neighbours 6 Rh at 2.09–2.17 Å, 2 Co at 2.70 Å
B ×4; neighbours 7 Rh at 2.09–2.72 Å, 1 Co at 2.62 Å
Rh ×2; neighbours 3 B at 2.09–2.17 Å, 9 Rh at 2.75–2.88 Å, 2 Co at 2.84 Å
Rh ×4; neighbours 3 B at 2.09–2.21 Å, 10 Rh at 2.77–2.88 Å, 1 Co at 2.78 Å
Rh ×2; neighbours 4 B at 2.11–2.80 Å, 2 Co at 2.70 Å, 9 Rh at 2.78–2.88 Å
Rh ×4; neighbours 3 B at 2.10–2.20 Å, 10 Rh at 2.78–2.88 Å, 1 Co at 2.79 Å
Rh ×2; neighbours 3 B at 2.17 Å, 8 Rh at 2.65–2.82 Å, 4 Co at 2.80 Å
Rh ×2; neighbours 3 B at 2.14 Å, 2 Co at 2.73 Å, 10 Rh at 2.75–2.88 Å
Rh ×2; neighbours 4 B at 2.11–2.70 Å, 11 Rh at 2.62–2.88 Å
Rh ×4; neighbours 4 B at 2.12–2.61 Å, 2 Co at 2.57 Å, 9 Rh at 2.65–2.87 Å
Rh ×2; neighbours 4 B at 2.11–2.72 Å, 9 Rh at 2.62–2.85 Å, 2 Co at 2.66 Å
Volume 111.3 Å³ per formula unit, formation energy -0.221 eV/atom

### In3Ge6N11
Space group P1 (No. 1), 40 atoms in the conventional cell
Cell: a = 5.098 Å, b = 9.770 Å, c = 10.469 Å, α = 89.95 °, β = 86.98 °, γ = 89.95 °
In ×1; neighbours 5 N at 2.11–2.59 Å
In ×1; neighbours 6 N at 2.10–3.04 Å
In ×1; neighbours 6 N at 2.10–3.02 Å
In ×1; neighbours 5 N at 2.11–2.70 Å
In ×1; neighbours 6 N at 2.19–2.61 Å
In ×1; neighbours 6 N at 2.20–2.56 Å
Ge ×1; neighbours 4 N at 1.81–1.91 Å
Ge ×1; neighbours 4 N at 1.80–1.91 Å
Ge ×1; neighbours 4 N at 1.80–1.91 Å
Ge ×1; neighbours 4 N at 1.81–1.91 Å
Ge ×1; neighbours 4 N at 1.83–1.90 Å
Ge ×1; neighbours 4 N at 1.82 Å
Ge ×1; neighbours 4 N at 1.83–1.91 Å
Ge ×1; neighbours 4 N at 1.82–1.84 Å
Ge ×1; neighbours 4 N at 1.80–1.90 Å
Ge ×1; neighbours 4 N at 1.81–1.87 Å
Ge ×1; neighbours 4 N at 1.81–1.87 Å
Ge ×1; neighbours 4 N at 1.80–1.90 Å
N ×1; neighbours 2 Ge at 1.86–1.91 Å, 2 In at 2.26–2.29 Å
N ×1; neighbours 2 Ge at 1.83–1.86 Å, 2 In at 2.16–2.19 Å
N ×1; neighbours 2 Ge at 1.83–1.86 Å, 2 In at 2.17–2.20 Å
N ×1; neighbours 2 Ge at 1.86–1.91 Å, 2 In at 2.27–2.28 Å
N ×1; neighbours 2 Ge at 1.80–1.83 Å, 1 In at 2.13 Å
N ×1; neighbours 2 Ge at 1.81–1.83 Å, 2 In at 2.20–2.61 Å
N ×1; neighbours 2 Ge at 1.80–1.83 Å, 1 In at 2.12 Å
N ×1; neighbours 2 Ge at 1.81–1.84 Å, 2 In at 2.21–2.56 Å
N ×1; neighbours 2 Ge at 1.84–1.87 Å, 2 In at 2.41–2.47 Å
N ×1; neighbours 2 Ge at 1.83–1.85 Å, 2 In at 2.37–2.70 Å
N ×1; neighbours 2 Ge at 1.84 Å, 2 In at 2.42–2.59 Å
N ×1; neighbours 2 Ge at 1.84–1.87 Å, 2 In at 2.42–2.45 Å
N ×1; neighbours 2 Ge at 1.84 Å, 1 In at 2.10 Å
N ×1; neighbours 2 Ge at 1.83–1.90 Å, 2 In at 2.22–2.29 Å
N ×1; neighbours 2 Ge at 1.83 Å, 1 In at 2.10 Å
N ×1; neighbours 2 Ge at 1.83–1.90 Å, 2 In at 2.22–2.30 Å
N ×1; neighbours 3 Ge at 1.82–1.87 Å, 1 In at 3.04 Å
N ×1; neighbours 3 Ge at 1.87–1.91 Å, 1 In at 2.43 Å
N ×1; neighbours 3 Ge at 1.87–1.91 Å, 1 In at 2.41 Å
N ×1; neighbours 3 Ge at 1.82–1.87 Å, 1 In at 3.02 Å
N ×1; neighbours 2 Ge at 1.80–1.81 Å, 1 In at 2.11 Å
N ×1; neighbours 2 Ge at 1.80 Å, 1 In at 2.11 Å
Volume 260.4 Å³ per formula unit, formation energy 0.048 eV/atom

### KHfSnSbO6
Space group F-43m (No. 216), 40 atoms in the conventional cell
Cell: a = 8.046 Å
K ×4; neighbours 12 O at 2.85 Å
Hf ×4; neighbours 6 O at 2.06 Å
Sn ×4; neighbours 12 O at 2.85 Å
Sb ×4; neighbours 6 O at 1.96 Å
O ×24; neighbours 1 Sb at 1.96 Å, 1 Hf at 2.06 Å, 2 K at 2.85 Å, 2 Sn at 2.85 Å
Volume 130.2 Å³ per formula unit, formation energy -2.283 eV/atom
Same arrangement of atoms: KCaZrNbO6, SrNdCrZrO6, BaCeEuSbO6, SrEuDyMnO6